# Crystal structures of Ho2Fe17C3 (computed, ±14 kJ/mol)

a) R-3m, 268.3 Å³ per formula unit, energy above the lowest 0.0 kJ/mol; a = 8.624 Å, c = 12.495 Å
   Ho (0.667, 0.333, 0.991): 3 C at 2.49 Å, 19 Fe at 3.08–3.32 Å, 1 Ho at 3.95 Å
   Fe (0.833, 0.167, 0.167): 10 Fe at 2.44–2.64 Å, 2 Ho at 3.32 Å
   Fe (0.617, 0.950, 0.667): 1 C at 1.87 Å, 10 Fe at 2.44–2.72 Å, 2 Ho at 3.11 Å
   Fe (0.006, 0.503, 0.846): 1 C at 1.92 Å, 9 Fe at 2.47–2.68 Å, 3 Ho at 3.12–3.32 Å
   Fe (0.667, 0.333, 0.238): 13 Fe at 2.39–2.72 Å, 1 Ho at 3.08 Å
   C (0.500, 0.500, 0.000): 4 Fe at 1.87–1.92 Å, 2 Ho at 2.49 Å

b) P6_3/mmc, 268.4 Å³ per formula unit, energy above the lowest 2.0 kJ/mol; a = 8.624 Å, c = 8.336 Å
   Ho (0.000, 0.000, 0.750): 3 C at 2.47 Å, 18 Fe at 3.08–3.37 Å, 2 Ho at 4.17 Å
   Ho (0.333, 0.667, 0.750): 3 C at 2.51 Å, 20 Fe at 2.98–3.25 Å
   Fe (0.381, 0.052, 0.750): 1 C at 1.86 Å, 10 Fe at 2.39–2.72 Å, 2 Ho at 3.08–3.14 Å
   Fe (0.333, 0.667, 0.107): 13 Fe at 2.38–2.72 Å, 1 Ho at 2.98 Å
   Fe (0.168, 0.337, 0.520): 1 C at 1.92 Å, 9 Fe at 2.48–2.68 Å, 3 Ho at 3.12–3.37 Å
   Fe (0.500, 0.000, 0.500): 10 Fe at 2.46–2.65 Å, 2 Ho at 3.25 Å
   C (0.165, 0.331, 0.750): 4 Fe at 1.86–1.92 Å, 2 Ho at 2.47–2.51 Å

# Crystal structures of Ho4C7 (±7 meV/atom)

1) P2_1/c, 153.3 Å³ per formula unit, relative energy 5 meV/atom
   Ho: 7 to 9 C at 2.41–2.94 Å, 11 to 12 Ho at 3.47–4.68 Å
   C: 4 to 6 Ho at 2.41–2.94 Å, 0 to 2 C at 1.32 Å

2) P2_1/c, 153.2 Å³ per formula unit, relative energy 0 meV/atom
   Ho: 7 to 12 C at 2.37–3.28 Å, 11 to 12 Ho at 3.42–4.80 Å
   C: 5 to 6 Ho at 2.37–3.28 Å, 0 to 2 C at 1.31–1.35 Å

# Crystal structures of HoCO4 (±0.9 kcal/mol)

a) P-6, 65.0 Å³ per formula unit, relative energy 0.0 kcal/mol
   Ho: 10 O at 2.32–3.07 Å
   C: 3 O at 1.27–1.29 Å
   O: 0 to 1 C at 1.27–1.29 Å, 2 to 3 Ho at 2.32–3.07 Å
b) P2_12_12_1, 72.1 Å³ per formula unit, relative energy 9.0 kcal/mol
   Ho: 10 O at 2.22–3.22 Å
   C: 3 O at 1.27–1.29 Å
   O: 2 to 3 Ho at 2.22–3.22 Å, 0 to 1 C at 1.27–1.29 Å

# Relaxed crystal structures (±3 kJ/mol per atom)

CaHo2S4
Space group I-42d (No. 122), 28 atoms in the conventional cell
Cell: a = 8.301 Å, c = 8.293 Å
Ca ×4 at 0.5000 0.0000 0.2500; neighbours 8 S at 2.78–3.03 Å
Ho ×8 at 0.8702 0.2500 0.1250; neighbours 8 S at 2.72–3.00 Å
S ×16 at 0.5722 0.1781 0.9392; neighbours 4 Ho at 2.72–3.00 Å, 2 Ca at 2.78–3.03 Å
Volume 142.9 Å³ per formula unit, formation energy -1616 kJ/mol

Rb2Sb2SO5F6
Space group P4_12_12 (No. 92), 64 atoms in the conventional cell
Cell: a = 8.690 Å, c = 14.052 Å
Rb ×8 at 0.6772 0.1550 0.1177; neighbours 6 F at 2.76–3.04 Å, 5 O at 2.93–3.40 Å
Sb ×8 at 0.6225 0.1827 0.6282; neighbours 3 F at 1.93–1.98 Å, 1 O at 2.46 Å
S ×4 at 0.9545 0.0455 0.7500; neighbours 4 O at 1.47 Å
O ×8 at 0.1216 0.0741 0.7516; neighbours 1 S at 1.47 Å, 2 Rb at 2.93–3.25 Å
O ×8 at 0.8928 0.1217 0.6639; neighbours 1 S at 1.48 Å, 1 Sb at 2.46 Å, 1 Rb at 3.17 Å
O ×4 at 0.5458 0.4542 0.2500; neighbours 4 Rb at 3.39 Å
F ×8 at 0.7070 0.0991 0.5121; neighbours 1 Sb at 1.93 Å, 1 Rb at 2.92 Å
F ×8 at 0.6064 0.9713 0.6744; neighbours 1 Sb at 1.95 Å, 2 Rb at 2.81–3.04 Å
F ×8 at 0.4179 0.1384 0.5721; neighbours 1 Sb at 1.98 Å, 3 Rb at 2.76–2.96 Å
Volume 265.3 Å³ per formula unit, formation energy -3102 kJ/mol

NaCaCeSbO6
Space group R3 (No. 146), 30 atoms in the conventional cell
Cell: a = 5.723 Å, c = 14.093 Å
Na ×3 at 0.6667 0.3333 0.0920; neighbours 6 O at 2.37–2.81 Å
Ca ×3 at 0.0000 0.0000 0.2730; neighbours 6 O at 2.34–2.52 Å
Ce ×3 at 0.0000 0.0000 0.0013; neighbours 6 O at 2.18–2.25 Å
Sb ×3 at 0.3333 0.6667 0.1666; neighbours 6 O at 1.97–2.00 Å
O ×9 at 0.0204 0.4109 0.2425; neighbours 1 Sb at 1.97 Å, 1 Ce at 2.25 Å, 1 Ca at 2.34 Å, 1 Na at 2.81 Å
O ×9 at 0.6340 0.9053 0.0796; neighbours 1 Sb at 2.00 Å, 1 Ce at 2.18 Å, 1 Na at 2.37 Å, 1 Ca at 2.52 Å
Volume 133.3 Å³ per formula unit, formation energy -2606 kJ/mol

Pr2S2O
Space group P2_1/c (No. 14), 20 atoms in the conventional cell
Cell: a = 8.466 Å, b = 7.155 Å, c = 7.024 Å, β = 98.88 °
Pr ×4 at 0.1369 0.5570 0.2519; neighbours 1 O at 2.33 Å, 6 S at 2.84–2.96 Å
Pr ×4 at 0.4191 0.1348 0.1899; neighbours 3 O at 2.33–2.38 Å, 4 S at 2.87–3.11 Å
S ×4 at 0.0796 0.2256 0.0277; neighbours 5 Pr at 2.84–2.99 Å
S ×4 at 0.3251 0.8535 0.4421; neighbours 5 Pr at 2.86–3.11 Å
O ×4 at 0.3827 0.4130 0.3506; neighbours 4 Pr at 2.33–2.38 Å
Volume 105.1 Å³ per formula unit, formation energy -1418 kJ/mol